Relaxed crystal structures (calculated, from a machine-learned potential, ±0.03 eV per atom)

MgMo3WTe4Se2S2
Space group Cm (No. 8), 26 atoms in the conventional cell
Cell: a = 5.817 Å, b = 3.359 Å, c = 39.422 Å, β = 92.87 °
Mg ×2 at 0.3363 0.5000 0.3803; neighbours 1 S at 2.70 Å, 1 Se at 2.82 Å
Te ×2 at 0.2848 0.0000 0.7010; neighbours 3 Mo at 2.69 Å
Te ×2 at 0.8944 0.5000 0.0480; neighbours 3 Mo at 2.69 Å
Te ×2 at 0.9264 0.5000 0.1426; neighbours 3 Mo at 2.69 Å
Te ×2 at 0.2527 0.0000 0.6065; neighbours 3 Mo at 2.69 Å
Mo ×2 at 0.2437 0.5000 0.0952; neighbours 6 Te at 2.69 Å, 6 Mo at 3.36 Å
Mo ×2 at 0.9661 0.5000 0.2670; neighbours 6 Se at 2.54 Å
Mo ×2 at 0.9354 0.0000 0.6538; neighbours 6 Te at 2.69 Å, 6 Mo at 3.36 Å
W ×2 at 0.2076 0.0000 0.4868; neighbours 6 S at 2.45 Å
Se ×2 at 0.3135 0.5000 0.3087; neighbours 3 Mo at 2.54 Å, 1 Mg at 2.82 Å
Se ×2 at 0.2854 0.5000 0.2254; neighbours 3 Mo at 2.54 Å
S ×2 at 0.3613 0.5000 0.4489; neighbours 3 W at 2.45 Å, 1 Mg at 2.70 Å
S ×2 at 0.3871 0.5000 0.5248; neighbours 3 W at 2.45 Å
Volume 384.6 Å³ per formula unit, formation energy -5.88 eV per formula unit

MgMo2W2Te4Se2S2
Space group P1 (No. 1), 13 atoms in the conventional cell
Cell: a = 3.356 Å, b = 3.356 Å, c = 38.382 Å, α = 88.14 °, β = 88.72 °, γ = 60.00 °
Mg ×1 at 0.4756 0.9724 0.4498; neighbours 1 S at 2.70 Å, 1 Te at 3.14 Å
Te ×1 at 0.4843 0.0469 0.2704; neighbours 3 W at 2.69 Å
Te ×1 at 0.4277 0.8245 0.9458; neighbours 3 Mo at 2.69 Å
Te ×1 at 0.4368 0.8560 0.8487; neighbours 3 Mo at 2.69 Å
Te ×1 at 0.4752 0.0151 0.3678; neighbours 3 W at 2.69 Å, 1 Mg at 3.14 Å
Mo ×1 at 0.0989 0.5069 0.8973; neighbours 6 Te at 2.69 Å, 6 Mo at 3.36 Å
Mo ×1 at 0.4465 0.8913 0.7208; neighbours 6 Se at 2.54 Å
W ×1 at 0.1293 0.6003 0.5593; neighbours 6 S at 2.45 Å
W ×1 at 0.8131 0.3643 0.3191; neighbours 6 Te at 2.69 Å, 6 W at 3.36 Å
Se ×1 at 0.1172 0.5717 0.6781; neighbours 3 Mo at 2.54 Å
Se ×1 at 0.1092 0.5441 0.7636; neighbours 3 Mo at 2.54 Å
S ×1 at 0.4590 0.9210 0.5982; neighbours 3 W at 2.45 Å
S ×1 at 0.4663 0.9463 0.5203; neighbours 3 W at 2.45 Å, 1 Mg at 2.70 Å
Volume 374.2 Å³ per formula unit, formation energy -5.16 eV per formula unit